Lowest-energy products of mixtures of solids, 0 K (calculated)

HfTe2 + Ag: no products of lower energy found
KI + CrI3: no products of lower energy found
Sr3N2 + PrN: no products of lower energy found


H2O + WO3: no products of lower energy found
ScBr3 + AsBr3: no products of lower energy found
BiBr3 + ZrBr4: no products of lower energy found
Sb2Se3 + 2 Nd -> 2 Sb + Nd2Se3   -930 ± 30 kJ/mol
4 CeO2 + Np -> 2 Ce2O3 + NpO2   -271 ± 20 kJ/mol
Lu2S3 + 6 Li -> 2 Lu + 3 Li2S   -213 ± 40 kJ/mol
CaTe + Pt: no products of lower energy found
5 ReCl4 + 4 Ta -> 5 Re + 4 TaCl5   -1785 ± 60 kJ/mol


MoSe2 + TiSe2: no products of lower energy found
Bi2Te3 + 2 Gd = 2 Bi + Gd2Te3   -708 ± 30 kJ/mol
TiTe2 + PuTe2: no products of lower energy found
TlF + CeF3: no products of lower energy found


CuTe + OsTe2: no products of lower energy found
Bi2O3 + 3 Mn = 2 Bi + 3 MnO   −146 ± 4 kcal/mol
MnO2 + Ga2O3: no products of lower energy found
Eu2O3 + 3 Be = 2 Eu + 3 BeO   −39 ± 4 kcal/mol
TiSe2 + La2Se3: no products of lower energy found
SiCl4 + Hf = Si + HfCl4   −69 ± 3 kcal/mol
BeCl2 + ErCl3: no products of lower energy found
2 SnS + 2 Pd = Pd2Sn + SnS2   −32 ± 5 kcal/mol
UF6 + Cu = CuF2 + UF4   −54 ± 4 kcal/mol
Np2S5 + W = Np2S3 + WS2   −46 ± 16 kcal/mol